Crystal structures (computed, from a machine-learned potential, ±0.03 eV per atom)

### MgCrSF5
Space group P1 (No. 1), 16 atoms in the conventional cell
Cell: a = 6.049 Å, b = 6.782 Å, c = 6.819 Å, α = 109.25 °, β = 108.21 °, γ = 103.51 °
Mg ×1 at 0.4660 0.2270 0.3624; neighbours 5 F at 1.86–2.17 Å
Mg ×1 at 0.4947 0.7945 0.6417; neighbours 4 F at 1.86–1.87 Å
Cr ×1 at 0.4686 0.4424 0.9350; neighbours 5 F at 1.89–1.95 Å, 1 S at 2.53 Å
Cr ×1 at 0.9510 0.9690 0.4492; neighbours 6 F at 1.90–1.95 Å
S ×1 at 0.1750 0.5772 0.0902; neighbours 1 S at 1.89 Å, 1 Cr at 2.53 Å
S ×1 at 0.0522 0.6886 0.8751; neighbours 1 S at 1.89 Å
F ×1 at 0.8081 0.9265 0.6509; neighbours 1 Mg at 1.87 Å, 1 Cr at 1.90 Å
F ×1 at 0.4352 0.5063 0.4376; neighbours 2 Mg at 1.86 Å
F ×1 at 0.1240 0.0440 0.2793; neighbours 1 Cr at 1.90 Å, 1 Mg at 1.94 Å
F ×1 at 0.5900 0.3007 0.7230; neighbours 1 Cr at 1.91 Å, 1 Mg at 2.17 Å
F ×1 at 0.5228 0.6982 0.8715; neighbours 1 Mg at 1.86 Å, 1 Cr at 1.90 Å
F ×1 at 0.2091 0.8686 0.5731; neighbours 1 Mg at 1.87 Å, 1 Cr at 1.92 Å
F ×1 at 0.4416 0.2301 0.0579; neighbours 1 Cr at 1.89 Å, 1 Mg at 2.04 Å
F ×1 at 0.6887 0.0683 0.3399; neighbours 1 Cr at 1.90 Å, 1 Mg at 1.92 Å
F ×1 at 0.7579 0.6568 0.2221; neighbours 2 Cr at 1.95 Å
F ×1 at 0.1502 0.2689 0.6769; neighbours 2 Cr at 1.90 Å
Volume 116.3 Å³ per formula unit, formation energy -21.66 eV per formula unit

### Li2CoV5O12
Space group P1 (No. 1), 20 atoms in the conventional cell
Cell: a = 5.571 Å, b = 6.761 Å, c = 6.776 Å, α = 76.54 °, β = 73.06 °, γ = 72.41 °
Li ×1 at 0.2555 0.2796 0.7098; neighbours 4 O at 1.97–2.02 Å
Li ×1 at 0.6955 0.7473 0.3017; neighbours 4 O at 1.98–2.21 Å
V ×1 at 0.2527 0.9291 0.0767; neighbours 6 O at 1.88–2.06 Å
V ×1 at 0.7356 0.6168 0.8179; neighbours 4 O at 1.69–1.73 Å
V ×1 at 0.1927 0.8344 0.6171; neighbours 5 O at 1.81–2.15 Å
V ×1 at 0.7692 0.1856 0.3742; neighbours 4 O at 1.70–1.75 Å
V ×1 at 0.3034 0.3892 0.1576; neighbours 5 O at 1.68–2.11 Å
Co ×1 at 0.7567 0.0883 0.9090; neighbours 6 O at 2.02–2.13 Å
O ×1 at 0.6454 0.8045 0.9795; neighbours 2 V at 1.73–2.06 Å, 1 Co at 2.10 Å, 1 Li at 2.21 Å
O ×1 at 0.6842 0.3867 0.9793; neighbours 2 V at 1.73–2.11 Å, 1 Co at 2.07 Å
O ×1 at 0.1460 0.0147 0.8052; neighbours 2 V at 1.88–2.00 Å, 1 Li at 1.97 Å, 1 Co at 2.02 Å
O ×1 at 0.5591 0.6780 0.6366; neighbours 2 V at 1.69–2.02 Å, 1 Li at 2.16 Å
O ×1 at 0.8116 0.0335 0.6061; neighbours 2 V at 1.70–2.15 Å, 1 Co at 2.09 Å
O ×1 at 0.0616 0.5833 0.6988; neighbours 2 V at 1.73–1.95 Å, 1 Li at 2.01 Å
O ×1 at 0.9538 0.3619 0.3111; neighbours 2 V at 1.71–1.96 Å
O ×1 at 0.3238 0.8980 0.3385; neighbours 2 V at 1.81–1.88 Å, 1 Li at 1.98 Å
O ×1 at 0.4391 0.3082 0.4032; neighbours 2 V at 1.75–1.92 Å, 1 Li at 2.02 Å
O ×1 at 0.8588 0.0088 0.2019; neighbours 2 V at 1.73–2.06 Å, 1 Li at 2.11 Å, 1 Co at 2.13 Å
O ×1 at 0.2058 0.6501 0.0887; neighbours 2 V at 1.68–1.96 Å
O ×1 at 0.3496 0.2020 0.9869; neighbours 2 V at 1.82–1.99 Å, 1 Li at 2.01 Å, 1 Co at 2.11 Å
Volume 229.8 Å³ per formula unit, formation energy -46.42 eV per formula unit